# Crystal structure (computed, ±3 kJ/mol per atom)

TbTiTaO6
Space group Pna2_1 (No. 33), 36 atoms in the conventional cell
Cell: a = 10.951 Å, b = 5.202 Å, c = 7.375 Å
Tb ×4 at 0.4555 0.9568 0.7491; neighbours 8 O at 2.31–2.44 Å
Ta ×4 at 0.1453 0.9605 0.5072; neighbours 6 O at 1.88–2.16 Å
Ti ×4 at 0.6406 0.5360 0.9917; neighbours 6 O at 1.85–2.16 Å
O ×4 at 0.4724 0.7399 0.0413; neighbours 1 Ta at 1.96 Å, 1 Ti at 2.16 Å, 2 Tb at 2.34–2.44 Å
O ×4 at 0.9748 0.7629 0.4590; neighbours 1 Ti at 1.92 Å, 1 Ta at 2.16 Å, 2 Tb at 2.35–2.43 Å
O ×4 at 0.6178 0.6740 0.7522; neighbours 1 Ti at 1.92 Å, 1 Ta at 1.96 Å, 1 Tb at 2.31 Å
O ×4 at 0.2936 0.1214 0.5657; neighbours 1 Ta at 1.88 Å, 1 Ti at 2.00 Å, 1 Tb at 2.39 Å
O ×4 at 0.7884 0.3833 0.9353; neighbours 1 Ti at 1.85 Å, 1 Ta at 2.00 Å, 1 Tb at 2.43 Å
O ×4 at 0.3566 0.5580 0.7485; neighbours 1 Ti at 1.96 Å, 1 Ta at 1.97 Å, 1 Tb at 2.34 Å
Volume 105.0 Å³ per formula unit, formation energy −3020 kJ/mol

* * *

# Crystal structure (±4 kJ/mol per atom)

### Th4Ta18O53
Space group P1 (No. 1), 75 atoms in the conventional cell
Cell: a = 6.218 Å, b = 6.219 Å, c = 27.819 Å, α = 89.88 °, β = 89.72 °, γ = 63.14 °
Th: neighbours 7 to 8 O at 2.20–3.33 Å
Ta: neighbours 6 to 7 O at 1.80–2.35 Å
O: neighbours 1 to 3 Ta at 1.80–2.35 Å, 0 to 2 Th at 2.20–3.33 Å
Volume 959.8 Å³ per formula unit, formation energy -23256 kJ/mol